CaLaGaO4 polymorphs (calculated, from a machine-learned potential, ±5 kJ/mol)

1) I4mm, 88.3 Å³ per formula unit, energy above the lowest 31.6 kJ/mol
   Ca: 9 O at 2.29–2.69 Å
   La: 9 O at 2.33–2.70 Å
   Ga: 6 O at 1.90–2.29 Å
   O: 2 Ga at 1.90 Å, 2 La at 2.57 Å, 2 Ca at 2.60 Å
   O: 1 Ga at 2.29 Å, 1 Ca at 2.29 Å, 4 La at 2.70 Å
   O: 1 Ga at 1.94 Å, 1 La at 2.33 Å, 4 Ca at 2.69 Å

2) Pnma, 107.5 Å³ per formula unit, energy above the lowest 0.0 kJ/mol
   Ca: 6 O at 2.33–2.40 Å
   La: 6 O at 2.36–2.51 Å
   Ga: 4 O at 1.81–1.88 Å
   O: 1 Ga at 1.88 Å, 2 La at 2.40–2.50 Å, 1 Ca at 2.40 Å
   O: 1 Ga at 1.87 Å, 2 Ca at 2.33 Å, 1 La at 2.36 Å
   O: 1 Ga at 1.81 Å, 2 Ca at 2.36 Å, 1 La at 2.51 Å

* * *

CaLaI5 polymorphs (±7 meV/atom)

A) Cmcm, 292.1 Å³ per formula unit, relative energy 68 meV/atom; a = 4.389 Å, b = 14.052 Å, c = 18.941 Å
   Ca (0.000, 0.487, 0.750): 6 I at 3.06–3.30 Å
   La (0.500, 0.500, 0.500): 6 I at 3.14 Å
   I (0.000, 0.099, 0.649): 1 La at 3.15 Å, 2 Ca at 3.30 Å
   I (0.000, 0.165, 0.250): 2 Ca at 3.06 Å
   I (0.000, 0.359, 0.556): 2 La at 3.14 Å

B) Cmcm, 282.4 Å³ per formula unit, relative energy 0 meV/atom; a = 4.422 Å, b = 14.153 Å, c = 18.046 Å
   Ca (0.500, 0.000, 0.000): 6 I at 3.09 Å
   La (0.500, 0.486, 0.250): 8 I at 3.15–3.49 Å
   I (0.500, 0.106, 0.149): 1 Ca at 3.09 Å, 2 La at 3.33 Å
   I (0.500, 0.381, 0.075): 2 Ca at 3.09 Å, 1 La at 3.49 Å
   I (0.500, 0.173, 0.750): 2 La at 3.15 Å

C) Pnma, 282.0 Å³ per formula unit, relative energy 2 meV/atom; a = 18.041 Å, b = 4.431 Å, c = 14.111 Å
   Ca (0.589, 0.750, 0.749): 6 I at 3.08–3.12 Å
   La (0.660, 0.750, 0.243): 8 I at 3.15–3.49 Å
   I (0.511, 0.250, 0.864): 2 Ca at 3.09 Å, 1 La at 3.44 Å
   I (0.559, 0.250, 0.366): 1 Ca at 3.11 Å, 2 La at 3.35 Å
   I (0.661, 0.250, 0.085): 2 La at 3.15 Å
   I (0.666, 0.250, 0.634): 2 Ca at 3.08 Å, 1 La at 3.49 Å
   I (0.738, 0.750, 0.861): 1 Ca at 3.12 Å, 2 La at 3.33 Å

D) Pnma, 296.3 Å³ per formula unit, relative energy 76 meV/atom; a = 18.687 Å, b = 4.399 Å, c = 14.417 Å
   Ca (0.659, 0.750, 0.755): 8 I at 3.06–4.05 Å
   La (0.591, 0.750, 0.252): 6 I at 3.14–3.18 Å
   I (0.525, 0.250, 0.381): 2 La at 3.14 Å, 1 Ca at 3.96 Å
   I (0.554, 0.250, 0.862): 1 La at 3.18 Å, 2 Ca at 3.32 Å
   I (0.662, 0.250, 0.608): 2 Ca at 3.06 Å
   I (0.652, 0.250, 0.118): 2 La at 3.14 Å, 1 Ca at 4.05 Å
   I (0.737, 0.750, 0.364): 1 La at 3.16 Å, 2 Ca at 3.33 Å

* * *

CaLaMn2O6 polymorphs (±1.5 kcal/mol)

a) Pmn2_1, 110.5 Å³ per formula unit, energy above the lowest 0.0 kcal/mol; a = 7.605 Å, b = 5.387 Å, c = 5.393 Å
   Ca (0.500, 0.282, 0.017): 10 O at 2.38–3.03 Å
   La (0.000, 0.230, 0.026): 12 O at 2.42–3.05 Å
   Mn (0.250, 0.249, 0.523): 6 O at 1.93 Å
   O (0.220, 0.475, 0.248): 2 Mn at 1.93 Å, 2 La at 2.45–3.05 Å, 2 Ca at 2.57–2.68 Å
   O (0.715, 0.031, 0.804): 2 Mn at 1.94 Å, 1 Ca at 2.41 Å, 2 La at 2.62–2.70 Å
   O (0.500, 0.739, 0.079): 2 Mn at 1.93 Å, 2 La at 2.42–2.98 Å, 2 Ca at 2.49–2.94 Å
   O (0.000, 0.757, 0.955): 2 Mn at 1.93 Å, 2 Ca at 2.38–3.03 Å, 2 La at 2.57–2.87 Å

b) P2_1/m, 110.8 Å³ per formula unit, energy above the lowest 0.5 kcal/mol; a = 5.373 Å, b = 7.658 Å, c = 5.386 Å, β = 90.1 °
   Ca (0.024, 0.750, 0.996): 12 O at 2.37–3.06 Å
   La (0.520, 0.750, 0.504): 12 O at 2.46–3.12 Å
   Mn (0.000, 0.000, 0.500): 6 O at 1.92–1.95 Å
   Mn (0.500, 0.000, 0.000): 6 O at 1.92–1.94 Å
   O (0.473, 0.750, 0.051): 2 Mn at 1.94 Å, 2 Ca at 2.43–2.98 Å, 2 La at 2.46–2.95 Å
   O (0.011, 0.750, 0.437): 2 Mn at 1.95 Å, 2 Ca at 2.37–3.01 Å, 2 La at 2.66–2.76 Å
   O (0.777, 0.540, 0.776): 2 Mn at 1.94 Å, 2 Ca at 2.40–2.75 Å, 2 La at 2.57–3.12 Å
   O (0.719, 0.480, 0.282): 2 Mn at 1.92 Å, 2 La at 2.46–2.62 Å, 2 Ca at 2.70–3.06 Å

c) Pnnm, 110.5 Å³ per formula unit, energy above the lowest 0.5 kcal/mol; a = 5.424 Å, b = 10.787 Å, c = 7.551 Å
   Ca (0.756, 0.118, 0.500): 12 O at 2.36–3.07 Å
   La (0.745, 0.129, 0.000): 12 O at 2.41–3.02 Å
   Mn (0.253, 0.625, 0.753): 6 O at 1.91–1.94 Å
   O (0.188, 0.117, 0.000): 2 Mn at 1.94 Å, 3 La at 2.41–3.02 Å, 1 Ca at 2.88 Å
   O (0.322, 0.131, 0.500): 2 Mn at 1.91 Å, 3 Ca at 2.36–3.07 Å, 1 La at 2.62 Å
   O (0.500, 0.000, 0.782): 2 Mn at 1.94 Å, 2 La at 2.53 Å, 2 Ca at 2.85 Å
   O (0.015, 0.755, 0.713): 2 Mn at 1.93 Å, 2 Ca at 2.45–3.01 Å, 2 La at 2.54–2.82 Å
   O (0.000, 0.000, 0.287): 2 Mn at 1.92 Å, 2 Ca at 2.44 Å, 2 La at 2.92 Å

* * *

CaLuMn2O6 polymorphs

1) Pmn2_1, 104.8 Å³ per formula unit, relative energy 0.8 kcal/mol; a = 7.407 Å, b = 5.428 Å, c = 5.212 Å
   Ca (0.500, 0.697, 0.488): 9 O at 2.29–3.01 Å
   Lu (0.000, 0.818, 0.518): 9 O at 2.21–3.10 Å
   Mn (0.750, 0.254, 0.501): 6 O at 1.91–1.96 Å
   O (0.204, 0.039, 0.791): 2 Mn at 1.94 Å, 1 Ca at 2.32 Å, 2 Lu at 2.40–2.61 Å
   O (0.699, 0.445, 0.193): 2 Mn at 1.95 Å, 1 Lu at 2.24 Å, 2 Ca at 2.53–2.59 Å
   O (0.500, 0.275, 0.605): 2 Mn at 1.93 Å, 2 Lu at 2.21–3.10 Å, 1 Ca at 2.37 Å
   O (0.000, 0.219, 0.418): 2 Mn at 1.91 Å, 1 Lu at 2.24 Å, 2 Ca at 2.29–3.01 Å
2) Pmc2_1, 104.9 Å³ per formula unit, relative energy 0.0 kcal/mol; a = 7.446 Å, b = 5.204 Å, c = 5.417 Å
   Ca (0.000, 0.738, 0.448): 9 O at 2.30–2.97 Å
   Lu (0.500, 0.765, 0.568): 9 O at 2.22–3.09 Å
   Mn (0.249, 0.254, 0.502): 6 O at 1.91–1.98 Å
   O (0.308, 0.047, 0.797): 2 Mn at 1.97 Å, 2 Lu at 2.27–2.39 Å, 1 Ca at 2.68 Å
   O (0.783, 0.443, 0.197): 2 Mn at 1.91–1.94 Å, 2 Ca at 2.31–2.61 Å, 1 Lu at 2.47 Å
   O (0.500, 0.650, 0.971): 2 Mn at 1.94 Å, 3 Lu at 2.22–3.09 Å
   O (0.000, 0.828, 0.023): 2 Mn at 1.91 Å, 3 Ca at 2.30–2.97 Å